Relaxed crystal structures (computed, from a machine-learned potential, ±1.5 kcal/mol per atom)

CaSmFe4O12
Space group P1 (No. 1), 18 atoms in the conventional cell
Cell: a = 5.111 Å, b = 5.189 Å, c = 7.420 Å, α = 89.68 °, β = 89.08 °, γ = 89.52 °
Ca ×1 at 0.4848 0.5460 0.9977; neighbours 11 O at 2.27–3.13 Å
Sm ×1 at 0.9894 0.9540 0.4966; neighbours 12 O at 2.29–3.23 Å
Fe ×1 at 0.4902 0.0108 0.2309; neighbours 6 O at 1.76–2.06 Å
Fe ×1 at 0.4769 0.0115 0.7463; neighbours 6 O at 1.77–2.02 Å
Fe ×1 at 0.9805 0.4882 0.2382; neighbours 6 O at 1.74–2.02 Å
Fe ×1 at 0.9877 0.4830 0.7389; neighbours 6 O at 1.77–2.03 Å
O ×1 at 0.2183 0.7956 0.2282; neighbours 2 Fe at 1.79–2.01 Å, 1 Sm at 2.44 Å, 1 Ca at 2.53 Å
O ×1 at 0.2089 0.7992 0.7796; neighbours 2 Fe at 1.78–2.03 Å, 1 Ca at 2.52 Å, 1 Sm at 2.52 Å
O ×1 at 0.8029 0.1963 0.7290; neighbours 2 Fe at 1.77–1.93 Å, 1 Sm at 2.33 Å, 1 Ca at 3.13 Å
O ×1 at 0.7937 0.2042 0.2804; neighbours 2 Fe at 1.79–1.90 Å, 1 Sm at 2.29 Å
O ×1 at 0.2985 0.2960 0.2238; neighbours 2 Fe at 1.77–1.90 Å, 1 Ca at 2.31 Å, 1 Sm at 3.11 Å
O ×1 at 0.2955 0.2986 0.7859; neighbours 2 Fe at 1.77–1.87 Å, 1 Ca at 2.27 Å, 1 Sm at 3.23 Å
O ×1 at 0.7214 0.7063 0.7177; neighbours 2 Fe at 1.79–2.02 Å, 1 Sm at 2.48 Å, 1 Ca at 2.53 Å
O ×1 at 0.7185 0.7126 0.2916; neighbours 2 Fe at 1.81–1.98 Å, 1 Sm at 2.43 Å, 1 Ca at 2.66 Å
O ×1 at 0.5725 0.9929 0.9998; neighbours 2 Fe at 1.76–1.95 Å, 2 Ca at 2.37–2.90 Å
O ×1 at 0.4473 0.0123 0.5080; neighbours 2 Fe at 1.78–2.06 Å, 2 Sm at 2.37–2.78 Å
O ×1 at 0.9423 0.5006 0.0055; neighbours 2 Fe at 1.74–1.99 Å, 2 Ca at 2.35–2.78 Å
O ×1 at 0.0706 0.4919 0.5018; neighbours 2 Fe at 1.80–2.02 Å, 2 Sm at 2.43–2.83 Å
Volume 196.7 Å³ per formula unit, formation energy -661 kcal/mol

---

CdI2O6
Space group Pca2_1 (No. 29), 72 atoms in the conventional cell
Cell: a = 17.485 Å, b = 5.480 Å, c = 11.116 Å
Cd ×4 at 0.1120 0.2730 0.6318; neighbours 6 O at 2.24–2.38 Å
Cd ×4 at 0.9404 0.2226 0.8491; neighbours 7 O at 2.23–2.60 Å
I ×4 at 0.1972 0.2665 0.3747; neighbours 3 O at 1.80–1.83 Å
I ×4 at 0.8917 0.3164 0.3619; neighbours 3 O at 1.80–1.83 Å
I ×4 at 0.9709 0.7829 0.6085; neighbours 3 O at 1.80–1.85 Å
I ×4 at 0.7762 0.2017 0.6222; neighbours 3 O at 1.81–1.83 Å
O ×4 at 0.8513 0.4918 0.7934; neighbours 1 I at 1.81 Å, 1 Cd at 2.23 Å
O ×4 at 0.1134 0.1079 0.4342; neighbours 1 I at 1.83 Å, 2 Cd at 2.25–2.38 Å
O ×4 at 0.7122 0.5791 0.5162; neighbours 1 I at 1.80 Å, 1 Cd at 2.32 Å
O ×4 at 0.5221 0.4593 0.8010; neighbours 1 I at 1.83 Å, 1 Cd at 2.32 Å
O ×4 at 0.3514 0.9832 0.6919; neighbours 1 I at 1.83 Å, 1 Cd at 2.60 Å
O ×4 at 0.5158 0.9659 0.6945; neighbours 1 I at 1.85 Å, 2 Cd at 2.24–2.40 Å
O ×4 at 0.9586 0.9355 0.4661; neighbours 1 I at 1.80 Å, 1 Cd at 2.36 Å
O ×4 at 0.3269 0.4671 0.2896; neighbours 1 I at 1.83 Å, 1 Cd at 2.31 Å
O ×4 at 0.3049 0.9616 0.1839; neighbours 1 I at 1.81 Å, 1 Cd at 2.32 Å
O ×4 at 0.8925 0.4379 0.5126; neighbours 1 I at 1.80 Å
O ×4 at 0.4434 0.6264 0.0556; neighbours 1 I at 1.83 Å, 2 Cd at 2.32–2.44 Å
O ×4 at 0.7789 0.0811 0.4704; neighbours 1 I at 1.81 Å
Volume 133.1 Å³ per formula unit, formation energy -134 kcal/mol

---

K3LiP2O7
Space group C222_1 (No. 20), 52 atoms in the conventional cell
Cell: a = 6.011 Å, b = 9.267 Å, c = 13.222 Å
K ×4 at 0.6349 0.0000 0.0000; neighbours 8 O at 2.77–3.26 Å
K ×8 at 0.1204 0.8427 0.1233; neighbours 10 O at 2.64–3.50 Å
Li ×4 at 0.0000 0.4880 0.2500; neighbours 4 O at 1.95 Å
P ×8 at 0.1340 0.1910 0.1552; neighbours 4 O at 1.51–1.63 Å
O ×8 at 0.6881 0.8465 0.1818; neighbours 1 P at 1.52 Å, 1 Li at 1.95 Å, 4 K at 2.71–3.50 Å
O ×8 at 0.3424 0.0985 0.1469; neighbours 1 P at 1.52 Å, 1 Li at 1.95 Å, 3 K at 2.74–2.83 Å
O ×8 at 0.9796 0.1766 0.0656; neighbours 1 P at 1.51 Å, 5 K at 2.64–3.30 Å
O ×4 at 0.0000 0.1211 0.2500; neighbours 2 P at 1.63 Å, 4 K at 3.16–3.50 Å
Volume 184.1 Å³ per formula unit, formation energy -782 kcal/mol

---

Ga2H16C4Sb2N2S7
Space group P2_1/c (No. 14), 132 atoms in the conventional cell
Cell: a = 9.887 Å, b = 12.542 Å, c = 15.115 Å, β = 91.53 °
Ga ×4 at 0.4093 0.0745 0.2938; neighbours 4 S at 2.26–2.30 Å
Ga ×4 at 0.1004 0.2028 0.2804; neighbours 4 S at 2.26–2.29 Å
Sb ×4 at 0.3940 0.3491 0.2446; neighbours 3 S at 2.43 Å
Sb ×4 at 0.1087 0.9244 0.2602; neighbours 3 S at 2.42 Å
H ×4 at 0.8158 0.1687 0.3630; neighbours 1 N at 1.03 Å
H ×4 at 0.6989 0.0770 0.3856; neighbours 1 N at 1.03 Å
H ×4 at 0.9152 0.0078 0.4170; neighbours 1 C at 1.09 Å
H ×4 at 0.8236 0.0235 0.5161; neighbours 1 C at 1.09 Å
H ×4 at 0.9506 0.1189 0.4881; neighbours 1 C at 1.09 Å
H ×4 at 0.6355 0.2552 0.4267; neighbours 1 C at 1.09 Å
H ×4 at 0.7760 0.2554 0.5032; neighbours 1 C at 1.09 Å
H ×4 at 0.6408 0.1627 0.5173; neighbours 1 C at 1.09 Å
H ×4 at 0.2211 0.1788 0.9603; neighbours 1 N at 1.03 Å
H ×4 at 0.2266 0.1286 0.0616; neighbours 1 N at 1.03 Å
H ×4 at 0.4270 0.2230 0.0282; neighbours 1 C at 1.09 Å
H ×4 at 0.4544 0.1290 0.9414; neighbours 1 C at 1.09 Å
H ×4 at 0.4561 0.0868 0.0549; neighbours 1 C at 1.09 Å
H ×4 at 0.1222 0.0046 0.9589; neighbours 1 C at 1.08 Å
H ×4 at 0.2774 0.9543 0.0053; neighbours 1 C at 1.09 Å
H ×4 at 0.2703 0.0090 0.8958; neighbours 1 C at 1.09 Å
C ×4 at 0.8726 0.0651 0.4625; neighbours 3 H at 1.09 Å, 1 N at 1.48 Å
C ×4 at 0.7000 0.2063 0.4696; neighbours 3 H at 1.09 Å, 1 N at 1.48 Å
C ×4 at 0.4121 0.1413 0.0063; neighbours 3 H at 1.09 Å, 1 N at 1.48 Å
C ×4 at 0.2313 0.0140 0.9622; neighbours 3 H at 1.08 Å, 1 N at 1.48 Å
S ×4 at 0.5472 0.1976 0.2313; neighbours 1 Ga at 2.28 Å, 1 Sb at 2.44 Å
S ×4 at 0.1927 0.2877 0.1629; neighbours 1 Ga at 2.28 Å, 1 Sb at 2.44 Å
S ×4 at 0.3084 0.9792 0.1815; neighbours 1 Ga at 2.28 Å, 1 Sb at 2.43 Å
S ×4 at 0.9605 0.0743 0.2256; neighbours 1 Ga at 2.27 Å, 1 Sb at 2.43 Å
S ×4 at 0.2546 0.1465 0.3831; neighbours 2 Ga at 2.26 Å
S ×4 at 0.5304 0.9548 0.3792; neighbours 1 Ga at 2.30 Å, 1 Sb at 2.43 Å
S ×4 at 0.9760 0.3182 0.3629; neighbours 1 Ga at 2.29 Å, 1 Sb at 2.42 Å
N ×4 at 0.7698 0.1286 0.4132; neighbours 2 H at 1.03 Å, 2 C at 1.48 Å
N ×4 at 0.2648 0.1204 0.9993; neighbours 2 H at 1.03 Å, 2 C at 1.48 Å
Volume 468.4 Å³ per formula unit, formation energy -261 kcal/mol

---

Na2GaZrP3O12
Space group Cc (No. 9), 76 atoms in the conventional cell
Cell: a = 15.155 Å, b = 8.667 Å, c = 8.838 Å, β = 124.25 °
Na ×4 at 0.9985 0.6065 0.7460; neighbours 8 O at 2.32–2.71 Å
Na ×4 at 0.2497 0.2575 0.4855; neighbours 6 O at 2.33–2.67 Å
Zr ×4 at 0.8933 0.7560 0.9350; neighbours 6 O at 1.98–2.11 Å
Ga ×4 at 0.1024 0.2455 0.0582; neighbours 6 O at 1.91–2.02 Å
P ×4 at 0.1387 0.3994 0.7394; neighbours 4 O at 1.52 Å
P ×4 at 0.0099 0.9557 0.7586; neighbours 4 O at 1.51–1.55 Å
P ×4 at 0.8544 0.3825 0.7646; neighbours 4 O at 1.51–1.55 Å
O ×4 at 0.1222 0.3634 0.8907; neighbours 1 P at 1.52 Å, 1 Ga at 1.96 Å, 1 Na at 2.63 Å
O ×4 at 0.0673 0.0548 0.9284; neighbours 1 P at 1.51 Å, 1 Ga at 1.91 Å
O ×4 at 0.9524 0.3255 0.9462; neighbours 1 P at 1.53 Å, 1 Ga at 2.02 Å, 1 Na at 2.40 Å
O ×4 at 0.8713 0.6467 0.1111; neighbours 1 P at 1.54 Å, 1 Zr at 2.00 Å, 1 Na at 2.71 Å
O ×4 at 0.9474 0.9462 0.0853; neighbours 1 P at 1.53 Å, 1 Zr at 1.98 Å
O ×4 at 0.0444 0.6593 0.0538; neighbours 1 P at 1.53 Å, 1 Zr at 2.08 Å, 1 Na at 2.44 Å
O ×4 at 0.7548 0.6939 0.2287; neighbours 1 P at 1.51 Å, 1 Ga at 1.97 Å, 1 Na at 2.38 Å
O ×4 at 0.0881 0.1501 0.2518; neighbours 1 P at 1.53 Å, 1 Ga at 2.02 Å, 2 Na at 2.33–2.49 Å
O ×4 at 0.1457 0.4253 0.2323; neighbours 1 P at 1.53 Å, 1 Ga at 2.02 Å, 2 Na at 2.32–2.37 Å
O ×4 at 0.2385 0.3251 0.7676; neighbours 1 P at 1.53 Å, 1 Zr at 2.04 Å, 1 Na at 2.66 Å
O ×4 at 0.9245 0.8506 0.7515; neighbours 1 P at 1.55 Å, 1 Zr at 2.10 Å, 2 Na at 2.41–2.49 Å
O ×4 at 0.8461 0.5602 0.7653; neighbours 1 P at 1.55 Å, 1 Zr at 2.11 Å, 2 Na at 2.44–2.67 Å
Volume 239.9 Å³ per formula unit, formation energy -1203 kcal/mol

---

Mg5Ac
Space group P6/mmm (No. 191), 6 atoms in the conventional cell
Cell: a = 6.137 Å, c = 4.939 Å
Ac ×1 at 0.0000 0.0000 0.5000; neighbours 18 Mg at 3.54–3.94 Å, 2 Ac at 4.94 Å
Mg ×3 at 0.5000 0.5000 0.0000; neighbours 8 Mg at 3.04–3.07 Å, 4 Ac at 3.94 Å
Mg ×2 at 0.6667 0.3333 0.5000; neighbours 6 Mg at 3.04 Å, 3 Ac at 3.54 Å
Volume 161.1 Å³ per formula unit, formation energy -11 kcal/mol

---

Sc3Hf2Si4
Space group P4_12_12 (No. 92), 36 atoms in the conventional cell
Cell: a = 7.137 Å, c = 12.885 Å
Hf ×8 at 0.6415 0.5015 0.8770; neighbours 6 Si at 2.61–2.78 Å, 8 Sc at 3.06–3.83 Å, 2 Hf at 3.47–3.58 Å
Sc ×4 at 0.8220 0.1780 0.7500; neighbours 6 Si at 2.71–2.91 Å, 4 Hf at 3.06–3.11 Å, 4 Sc at 3.30–3.34 Å
Sc ×8 at 0.8487 0.4947 0.2847; neighbours 7 Si at 2.74–3.08 Å, 5 Sc at 3.30–3.58 Å, 6 Hf at 3.40–3.83 Å
Si ×8 at 0.7074 0.3524 0.0729; neighbours 1 Si at 2.49 Å, 3 Hf at 2.61–2.78 Å, 5 Sc at 2.74–3.08 Å
Si ×8 at 0.8000 0.5515 0.6867; neighbours 1 Si at 2.49 Å, 3 Hf at 2.68–2.73 Å, 5 Sc at 2.71–3.06 Å
Volume 164.1 Å³ per formula unit, formation energy -170 kcal/mol

---

K6MnSe4
Space group P6_3mc (No. 186), 22 atoms in the conventional cell
Cell: a = 10.197 Å, c = 7.863 Å
K ×6 at 0.8528 0.7056 0.0457; neighbours 4 Se at 3.20–3.30 Å
K ×6 at 0.4723 0.9446 0.8662; neighbours 6 Se at 3.31–3.82 Å
Mn ×2 at 0.6667 0.3333 0.7503; neighbours 4 Se at 2.59 Å
Se ×2 at 0.6667 0.3333 0.0799; neighbours 1 Mn at 2.59 Å, 9 K at 3.30–3.82 Å
Se ×6 at 0.8062 0.6124 0.6489; neighbours 1 Mn at 2.59 Å, 7 K at 3.20–3.51 Å
Volume 354.0 Å³ per formula unit, formation energy -331 kcal/mol